Relaxed crystal structures (computed, ±3 kJ/mol per atom)

YMn2S4
Space group C2/c (No. 15), 28 atoms in the conventional cell
Cell: a = 10.381 Å, b = 10.411 Å, c = 7.602 Å, β = 132.34 °
Y ×4 at 0.7500 0.2500 0.5000
Mn ×4 at 0.5000 0.6289 0.2500
Mn ×4 at 0.5000 0.0000 0.5000
S ×8 at 0.7730 0.4933 0.0113
S ×8 at 0.0161 0.7306 0.0195
Volume 151.8 Å³ per formula unit, formation energy -958 kJ/mol

LiFeP3O9
Space group Cc (No. 9), 56 atoms in the conventional cell
Cell: a = 11.010 Å, b = 6.599 Å, c = 9.648 Å, β = 90.14 °
Li ×4 at 0.1573 0.6308 0.5235
Fe ×4 at 0.8364 0.5003 0.9974
P ×4 at 0.9821 0.7428 0.7483
P ×4 at 0.8765 0.8475 0.2438
P ×4 at 0.6401 0.5999 0.7530
O ×4 at 0.9654 0.6128 0.8719
O ×4 at 0.9931 0.6411 0.6107
O ×4 at 0.8107 0.7849 0.1154
O ×4 at 0.8335 0.7752 0.3797
O ×4 at 0.7175 0.6255 0.6294
O ×4 at 0.6895 0.6681 0.8890
O ×4 at 0.3801 0.5885 0.2450
O ×4 at 0.1021 0.8701 0.7720
O ×4 at 0.0158 0.7898 0.2209
Volume 175.3 Å³ per formula unit, formation energy -3195 kJ/mol

Ba2CaCo8YO14
Space group P1 (No. 1), 26 atoms in the conventional cell
Cell: a = 6.279 Å, b = 6.286 Å, c = 10.215 Å, α = 89.80 °, β = 89.97 °, γ = 60.30 °
Ba ×1 at 0.3406 0.3226 0.0062
Ba ×1 at 0.6787 0.6621 0.4996
Ca ×1 at 0.3291 0.3341 0.3759
Y ×1 at 0.6694 0.6679 0.8777
Co ×1 at 0.3419 0.8406 0.1868
Co ×1 at 0.8470 0.8051 0.1914
Co ×1 at 0.8074 0.3403 0.1854
Co ×1 at 0.6638 0.1888 0.6857
Co ×1 at 0.1915 0.1540 0.6903
Co ×1 at 0.1574 0.6648 0.6858
Co ×1 at 0.9978 0.9905 0.9432
Co ×1 at 0.0087 0.0081 0.4421
O ×1 at 0.0053 0.9934 0.7495
O ×1 at 0.0058 0.9963 0.2529
O ×1 at 0.9544 0.4976 0.2768
O ×1 at 0.4583 0.5216 0.2275
O ×1 at 0.4984 0.0079 0.2324
O ×1 at 0.9891 0.5016 0.7335
O ×1 at 0.4811 0.5346 0.7352
O ×1 at 0.5092 0.0281 0.7702
O ×1 at 0.3301 0.8789 0.0024
O ×1 at 0.9080 0.7528 0.0041
O ×1 at 0.7790 0.3244 0.9960
O ×1 at 0.6927 0.2145 0.4967
O ×1 at 0.2407 0.0807 0.5042
O ×1 at 0.1144 0.6888 0.5041
Volume 350.2 Å³ per formula unit, formation energy -4872 kJ/mol

LaSO
Space group Cmce (No. 64), 24 atoms in the conventional cell
Cell: a = 13.146 Å, b = 5.921 Å, c = 5.916 Å
La ×8 at 0.8394 0.5000 0.0000
S ×8 at 0.0000 0.6254 0.3743
O ×8 at 0.2500 0.2448 0.7500
Volume 57.6 Å³ per formula unit, formation energy -848 kJ/mol

* * *

Relaxed crystal structure

ZnMnO2
Space group C2/m (No. 12), 32 atoms in the conventional cell
Cell: a = 15.583 Å, b = 2.905 Å, c = 9.862 Å, β = 127.68 °
Mn ×4 at 0.3694 0.0000 0.5492; neighbours 6 O at 1.91–2.62 Å
Mn ×4 at 0.3466 0.5000 0.1817; neighbours 6 O at 2.15–2.25 Å
Zn ×4 at 0.6877 0.0000 0.2098; neighbours 5 O at 2.04–2.16 Å
Zn ×4 at 0.4834 0.5000 0.1055; neighbours 3 O at 2.05–2.23 Å, 1 Zn at 2.43 Å
O ×4 at 0.1447 0.0000 0.5897; neighbours 3 Mn at 1.91–2.18 Å, 1 Zn at 2.10 Å
O ×4 at 0.5352 0.0000 0.7682; neighbours 2 Zn at 2.05 Å, 3 Mn at 2.13–2.15 Å
O ×4 at 0.3431 0.5000 0.6621; neighbours 3 Mn at 2.02–2.62 Å, 3 Zn at 2.16–2.23 Å
O ×4 at 0.7110 0.5000 0.0904; neighbours 2 Zn at 2.04 Å, 3 Mn at 2.25 Å
Volume 44.2 Å³ per formula unit, formation energy -644 kJ/mol